## MgMo3Se2S4 polymorphs (calculated, ±1.5 kcal/mol)

a) P1, 282.7 Å³ per formula unit, relative energy 6.5 kcal/mol; a = 3.194 Å, b = 3.194 Å, c = 32.043 Å, α = 87.3 °, β = 87.2 °, γ = 60.0 °
   Mg: 1 S at 2.67 Å, 1 Se at 2.84 Å
   Mo: 0 to 6 S at 2.40 Å, 0 to 6 Se at 2.51 Å
   Se: 3 Mo at 2.51 Å, 0 to 1 Mg at 2.84 Å
   S: 3 Mo at 2.40 Å, 0 to 1 Mg at 2.67 Å
b) Cm, 286.0 Å³ per formula unit, relative energy 6.5 kcal/mol; a = 5.532 Å, b = 3.194 Å, c = 32.408 Å, β = 93.0 °
   Mg: 1 S at 2.68 Å, 1 Se at 2.85 Å
   Mo: 0 to 6 S at 2.41 Å, 0 to 6 Se at 2.51 Å
   Se: 3 Mo at 2.51 Å, 0 to 1 Mg at 2.85 Å
   S: 3 Mo at 2.41 Å, 0 to 1 Mg at 2.68 Å
c) Cm, 186.8 Å³ per formula unit, relative energy 0.0 kcal/mol; a = 5.540 Å, b = 3.199 Å, c = 21.076 Å, β = 90.0 °
   Mg: 2 S at 2.68 Å
   Mo: 0 to 6 S at 2.41 Å, 0 to 6 Se at 2.50 Å
   Se: 3 Mo at 2.50 Å
   S: 3 Mo at 2.41 Å, 0 to 1 Mg at 2.68 Å